Relaxed crystal structures (calculated, from a machine-learned potential, ±0.05 eV/atom)

### BaCu2SnSe4
Space group Ama2 (No. 40), 32 atoms in the conventional cell
Cell: a = 11.046 Å, b = 11.145 Å, c = 6.730 Å
Ba ×4; neighbours 8 Se at 3.30–3.40 Å
Cu ×8; neighbours 4 Se at 2.43–2.52 Å
Sn ×4; neighbours 4 Se at 2.52–2.55 Å
Se ×4; neighbours 2 Cu at 2.45 Å, 1 Sn at 2.55 Å, 2 Ba at 3.30 Å
Se ×4; neighbours 1 Sn at 2.52 Å, 2 Cu at 2.52 Å, 2 Ba at 3.37 Å
Se ×8; neighbours 2 Cu at 2.43–2.48 Å, 1 Sn at 2.53 Å, 2 Ba at 3.30–3.40 Å
Volume 207.1 Å³ per formula unit, formation energy -0.932 eV/atom

---

### MgSi2
Space group Cm (No. 8), 24 atoms in the conventional cell
Cell: a = 10.296 Å, b = 3.716 Å, c = 12.308 Å, β = 110.13 °
Mg ×2; neighbours 7 Si at 2.82–3.09 Å, 1 Mg at 3.19 Å
Mg ×2; neighbours 8 Si at 2.68–3.13 Å, 1 Mg at 3.19 Å
Mg ×2; neighbours 9 Si at 2.70–3.12 Å, 2 Mg at 3.21 Å
Mg ×2; neighbours 7 Si at 2.75–3.10 Å, 2 Mg at 3.21 Å
Si ×2; neighbours 3 Si at 2.37–2.42 Å, 3 Mg at 2.87–3.02 Å
Si ×2; neighbours 3 Si at 2.33–2.37 Å, 4 Mg at 2.68–3.09 Å
Si ×2; neighbours 3 Si at 2.40–2.43 Å, 5 Mg at 2.75–3.06 Å
Si ×2; neighbours 3 Si at 2.37–2.41 Å, 4 Mg at 2.70–3.10 Å
Si ×2; neighbours 3 Si at 2.33–2.43 Å, 4 Mg at 2.75–3.00 Å
Si ×2; neighbours 4 Si at 2.41–2.45 Å, 5 Mg at 2.99–3.13 Å
Si ×2; neighbours 4 Si at 2.37–2.48 Å, 2 Mg at 2.85 Å
Si ×2; neighbours 3 Si at 2.40–2.48 Å, 4 Mg at 2.85–2.93 Å
Volume 55.3 Å³ per formula unit, formation energy 0.121 eV/atom

---

### LiMnC2O6
Space group P-1 (No. 2), 10 atoms in the conventional cell
Cell: a = 4.506 Å, b = 4.610 Å, c = 5.560 Å, α = 67.81 °, β = 66.15 °, γ = 61.87 °
Li ×1; neighbours 6 O at 2.05–2.20 Å
Mn ×1; neighbours 6 O at 1.94–2.18 Å
C ×2; neighbours 3 O at 1.26–1.30 Å
O ×2; neighbours 1 C at 1.29 Å, 1 Mn at 1.94 Å, 1 Li at 2.19 Å
O ×2; neighbours 1 C at 1.26 Å, 1 Li at 2.05 Å, 1 Mn at 2.18 Å
O ×2; neighbours 1 C at 1.30 Å, 1 Mn at 1.94 Å, 1 Li at 2.20 Å
Volume 90.6 Å³ per formula unit, formation energy -1.825 eV/atom

---

### UF3
Space group Fm-3m (No. 225), 16 atoms in the conventional cell
Cell: a = 5.771 Å
U ×4; neighbours 14 F at 2.50–2.89 Å
F ×8; neighbours 4 U at 2.50 Å
F ×4; neighbours 6 U at 2.89 Å
Volume 48.0 Å³ per formula unit, formation energy -3.756 eV/atom

---

### NdH3CSO7
Space group P4_3 (No. 78), 52 atoms in the conventional cell
Cell: a = 6.916 Å, c = 11.582 Å
Nd ×4; neighbours 9 O at 2.35–2.71 Å
H ×4; neighbours 1 C at 1.09 Å
H ×4; neighbours 1 O at 0.97 Å
H ×4; neighbours 1 O at 0.97 Å
C ×4; neighbours 1 H at 1.09 Å, 2 O at 1.25 Å
S ×4; neighbours 4 O at 1.46–1.48 Å
O ×4; neighbours 1 C at 1.27 Å, 2 Nd at 2.55–2.64 Å
O ×4; neighbours 1 S at 1.47 Å, 1 Nd at 2.41 Å
O ×4; neighbours 1 S at 1.46 Å, 1 Nd at 2.35 Å
O ×4; neighbours 1 S at 1.46 Å, 1 Nd at 2.47 Å
O ×4; neighbours 1 S at 1.48 Å, 1 Nd at 2.45 Å
O ×4; neighbours 1 C at 1.25 Å, 2 Nd at 2.56–2.71 Å
O ×4; neighbours 2 H at 0.97 Å, 1 Nd at 2.47 Å
Volume 138.5 Å³ per formula unit, formation energy -1.858 eV/atom

---

### Na3Zr2Si2PO12
Space group Cc (No. 9), 80 atoms in the conventional cell
Cell: a = 15.636 Å, b = 9.078 Å, c = 9.115 Å, β = 125.58 °
Na ×4; neighbours 6 O at 2.38–2.59 Å
Na ×4; neighbours 8 O at 2.40–2.99 Å
Na ×4; neighbours 7 O at 2.37–2.91 Å
Zr ×4; neighbours 6 O at 1.96–2.17 Å
Zr ×4; neighbours 6 O at 2.03–2.21 Å
Si ×4; neighbours 4 O at 1.61–1.63 Å
Si ×4; neighbours 4 O at 1.62 Å
P ×4; neighbours 4 O at 1.53 Å
O ×4; neighbours 1 P at 1.53 Å, 1 Zr at 2.17 Å, 1 Na at 2.46 Å
O ×4; neighbours 1 Si at 1.63 Å, 1 Zr at 2.02 Å, 2 Na at 2.67–2.91 Å
O ×4; neighbours 1 Si at 1.62 Å, 1 Zr at 1.96 Å, 1 Na at 2.99 Å
O ×4; neighbours 1 Si at 1.62 Å, 1 Zr at 2.03 Å, 1 Na at 2.37 Å
O ×4; neighbours 1 Si at 1.63 Å, 1 Zr at 2.05 Å, 2 Na at 2.65–2.93 Å
O ×4; neighbours 1 P at 1.54 Å, 1 Zr at 2.04 Å
O ×4; neighbours 1 Si at 1.63 Å, 1 Zr at 2.13 Å, 3 Na at 2.42–2.56 Å
O ×4; neighbours 1 Si at 1.62 Å, 1 Zr at 2.04 Å, 2 Na at 2.43–2.56 Å
O ×4; neighbours 1 P at 1.53 Å, 1 Zr at 2.17 Å, 2 Na at 2.49–2.52 Å
O ×4; neighbours 1 P at 1.54 Å, 1 Zr at 2.21 Å, 3 Na at 2.51–2.60 Å
O ×4; neighbours 1 Si at 1.61 Å, 1 Zr at 2.09 Å, 2 Na at 2.40–2.49 Å
O ×4; neighbours 1 Si at 1.62 Å, 1 Zr at 2.07 Å, 2 Na at 2.38–2.44 Å
Volume 263.1 Å³ per formula unit, formation energy -3.078 eV/atom

---

### NaBa4Ga2B8Br3O18
Space group P4_2nm (No. 102), 72 atoms in the conventional cell
Cell: a = 12.181 Å, c = 6.854 Å
Ba ×8; neighbours 7 O at 2.77–3.29 Å, 3 Br at 3.19–3.39 Å
Na ×2; neighbours 4 O at 2.51 Å, 1 Br at 2.87 Å
Ga ×4; neighbours 4 O at 1.83 Å
B ×8; neighbours 3 O at 1.35–1.38 Å
B ×4; neighbours 4 O at 1.44–1.48 Å
B ×4; neighbours 4 O at 1.44–1.52 Å
Br ×2; neighbours 1 Na at 2.87 Å, 4 Ba at 3.39 Å
Br ×4; neighbours 4 Ba at 3.19–3.32 Å
O ×4; neighbours 2 B at 1.45–1.46 Å, 2 Ba at 2.88 Å
O ×8; neighbours 2 B at 1.37–1.48 Å, 2 Ba at 2.78–3.29 Å
O ×8; neighbours 2 B at 1.38–1.52 Å, 1 Na at 2.51 Å, 1 Ba at 2.77 Å
O ×4; neighbours 1 B at 1.44 Å, 1 Ga at 1.84 Å, 2 Ba at 2.86 Å
O ×4; neighbours 1 B at 1.44 Å, 1 Ga at 1.83 Å, 2 Ba at 2.87 Å
O ×8; neighbours 1 B at 1.35 Å, 1 Ga at 1.83 Å, 1 Ba at 2.80 Å
Volume 508.5 Å³ per formula unit, formation energy -2.821 eV/atom

---

### PmYCu2
Space group Fm-3m (No. 225), 16 atoms in the conventional cell
Cell: a = 6.989 Å
Pm ×4; neighbours 8 Cu at 3.03 Å, 6 Y at 3.49 Å, 12 Pm at 4.94 Å
Y ×4; neighbours 8 Cu at 3.03 Å, 6 Pm at 3.49 Å
Cu ×8; neighbours 4 Y at 3.03 Å, 4 Pm at 3.03 Å
Volume 85.3 Å³ per formula unit, formation energy -0.185 eV/atom


Mixtures of solids and their lowest-energy products at 0 K

SnSe2 + 2 Be → Sn + 2 BeSe   -2.91 ± 0.19 eV
CrBr3 + PBr5: no products of lower energy found
Sc2O3 + In2O3: no products of lower energy found
Lu2Te3 + OsTe2: no products of lower energy found


Ba2SnSe5 polymorphs (±1.2 kcal/mol)

A) P2_12_12_1, 237.9 Å³ per formula unit, relative energy 0.0 kcal/mol
   Ba: 9 Se at 3.23–3.67 Å
   Sn: 4 to 6 Se at 2.50–2.92 Å
   Se: 0 to 2 Sn at 2.50–2.92 Å, 2 to 4 Ba at 3.23–3.67 Å, 0 to 2 Se at 2.37–2.44 Å
B) P2_1/c, 237.3 Å³ per formula unit, relative energy 1.6 kcal/mol
   Ba: 9 to 10 Se at 3.25–4.08 Å
   Sn: 5 Se at 2.50–3.45 Å
   Se: 1 Sn at 2.50–3.45 Å, 3 to 4 Ba at 3.25–4.08 Å, 0 to 1 Se at 2.39 Å


Relaxed crystal structure (±3 kJ/mol per atom)

### Mg2SnSe4
Space group Pnma (No. 62), 28 atoms in the conventional cell
Cell: a = 13.541 Å, b = 7.844 Å, c = 6.480 Å
Mg ×4; neighbours 6 Se at 2.66–2.77 Å
Mg ×4; neighbours 6 Se at 2.66–2.83 Å
Sn ×4; neighbours 4 Se at 2.48–2.53 Å
Se ×4; neighbours 1 Sn at 2.48 Å, 3 Mg at 2.66–2.71 Å
Se ×4; neighbours 1 Sn at 2.53 Å, 3 Mg at 2.66–2.73 Å
Se ×8; neighbours 1 Sn at 2.52 Å, 3 Mg at 2.73–2.83 Å
Volume 172.1 Å³ per formula unit, formation energy −714 kJ/mol


Mixtures of solids and their lowest-energy products at 0 K

2 SnSe2 + 3 Pt -> PtSe2 + 2 SnPtSe
Formation energies (kcal/mol): SnSe2 -30.0; Pt 0.0; PtSe2 -27.1; SnPtSe -43.6.
ΔE = 1×(-27.1) + 2×(-43.6) − 2×(-30.0) − 3×(0.0) ≈ -54 ± 8 kcal/mol

8 In2S3 + 24 Co -> Co9S8 + 6 InS + 5 Co3In2S2
Formation energies (kcal/mol): In2S3 -85.5; Co 0.0; Co9S8 -204.3; InS -31.4; Co3In2S2 -68.1.
ΔE = 1×(-204.3) + 6×(-31.4) + 5×(-68.1) − 8×(-85.5) − 24×(0.0) ≈ -49 ± 30 kcal/mol

PbO2 + ZrO2: no products of lower energy found

NiCl2 + 2 Li -> Ni + 2 LiCl
Formation energies (kcal/mol): NiCl2 -75; Li 0; Ni 0; LiCl -98.
ΔE = 1×(0) + 2×(-98) − 1×(-75) − 2×(0) = -121 ± 2 kcal/mol

IrI3 + Rh -> Ir + RhI3
Formation energies (kcal/mol): IrI3 -17; Rh 0; Ir 0; RhI3 -31.
ΔE = 1×(0) + 1×(-31) − 1×(-17) − 1×(0) = -14 ± 2 kcal/mol

IrBr3 + RhBr3: no products of lower energy found


8 SnSe2 + 16 Cu -> 2 Cu3Sn + SnSe + 5 Cu2SnSe3   -73 ± 40 kcal/mol
Tl2Te + Mo: no products of lower energy found
La2Se3 + Lu -> 2 LaSe + LuSe   -22 ± 5 kcal/mol
4 TaBr5 + 5 Hf -> 4 Ta + 5 HfBr4   -292 ± 13 kcal/mol
K2Se + Ce2Se3: no products of lower energy found
VF5 + MnF2 -> MnF3 + VF4   -14 ± 1.5 kcal/mol
SrF2 + Ba: no products of lower energy found
Mg3N2 + PrN: no products of lower energy found
Tm2O3 + Cd: no products of lower energy found
Rb2Se + 2 GeSe -> Ge + Rb2GeSe3   -34 ± 6 kcal/mol


Solid-state reactions, energies at 0 K

SnSe2 + Rb2Se = Rb2SnSe3
Formation energies (eV): SnSe2 -1.30; Rb2Se -3.75; Rb2SnSe3 -6.36.
ΔE = 1×(-6.36) − 1×(-1.30) − 1×(-3.75) = -1.31 ± 0.18 eV

2 Sb2O5 + Rb2O = Rb2Sb4O11
Formation energies (eV): Sb2O5 -10.55; Rb2O -3.36; Rb2Sb4O11 -30.07.
ΔE = 1×(-30.07) − 2×(-10.55) − 1×(-3.36) = -5.61 ± 0.3 eV

BaO + 2 MnO2 = BaMn2O5
Formation energies (eV): BaO -5.729; MnO2 -5.496; BaMn2O5 -16.742.
ΔE = 1×(-16.742) − 1×(-5.729) − 2×(-5.496) ≈ -0.02 ± 0.13 eV

Ga2O3 + 3 Dy2O3 = 2 Dy3GaO6
Formation energies (eV): Ga2O3 -11.388; Dy2O3 -19.395; Dy3GaO6 -35.101.
ΔE = 2×(-35.101) − 1×(-11.388) − 3×(-19.395) ≈ -0.63 ± 0.3 eV

2 ThSe2 + FeSe = FeTh2Se5
Formation energies (eV): ThSe2 -6.065; FeSe -0.588; FeTh2Se5 -12.754.
ΔE = 1×(-12.754) − 2×(-6.065) − 1×(-0.588) ≈ -0.04 ± 0.2 eV

3 TiO2 + 2 MgO = Mg2Ti3O8
Formation energies (eV): TiO2 -9.833; MgO -6.257; Mg2Ti3O8 -41.907.
ΔE = 1×(-41.907) − 3×(-9.833) − 2×(-6.257) ≈ 0.11 ± 0.2 eV

6 CoO + 5 TeO2 = Co6Te5O16
Formation energies (eV): CoO -2.409; TeO2 -3.369; Co6Te5O16 -33.351.
ΔE = 1×(-33.351) − 6×(-2.409) − 5×(-3.369) ≈ -2.05 ± 0.8 eV

3 SnS2 + 2 Ag2S = Ag4Sn3S8
Formation energies (eV): SnS2 -1.545; Ag2S -0.309; Ag4Sn3S8 -5.575.
ΔE = 1×(-5.575) − 3×(-1.545) − 2×(-0.309) ≈ -0.32 ± 0.3 eV

Bi2S3 + 2 Dy2S3 = Dy4Bi2S9
Formation energies (eV): Bi2S3 -1.491; Dy2S3 -11.985; Dy4Bi2S9 -24.897.
ΔE = 1×(-24.897) − 1×(-1.491) − 2×(-11.985) ≈ 0.56 ± 0.3 eV

3 P2O5 + 2 CaO = Ca2P6O17
Formation energies (eV): P2O5 -15.7730; CaO -6.5841; Ca2P6O17 -67.2920.
ΔE = 1×(-67.2920) − 3×(-15.7730) − 2×(-6.5841) ≈ -6.80 ± 0.4 eV


Mixtures of solids and their lowest-energy products at 0 K

3 SnSe + 2 Gd → 3 Sn + Gd2Se3
Formation energies (kcal/mol): SnSe -23; Gd 0; Sn 0; Gd2Se3 -250.
ΔE = 3×(0) + 1×(-250) − 3×(-23) − 2×(0) = -181 ± 7 kcal/mol

Li2Se + Pu: no products of lower energy found

Pm2S3 + PtS: no products of lower energy found

RuS2 + Hf → Ru + HfS2
Formation energies (kcal/mol): RuS2 -48; Hf 0; Ru 0; HfS2 -123.
ΔE = 1×(0) + 1×(-123) − 1×(-48) − 1×(0) = -75 ± 3 kcal/mol

HfI4 + 2 Ca → Hf + 2 CaI2
Formation energies (kcal/mol): HfI4 -118.6; Ca 0.0; Hf 0.0; CaI2 -128.4.
ΔE = 1×(0.0) + 2×(-128.4) − 1×(-118.6) − 2×(0.0) ≈ -138 ± 3 kcal/mol

2 Ga2S3 + 6 Cu → Cu3Ga + 3 CuGaS2
Formation energies (kcal/mol): Ga2S3 -100; Cu 0; Cu3Ga -14; CuGaS2 -72.
ΔE = 1×(-14) + 3×(-72) − 2×(-100) − 6×(0) = -30 ± 13 kcal/mol